Polymorphs of K3Ca (calculated, ±7 meV/atom)

a) Fm-3m, 245.5 Å³ per formula unit, energy above the lowest 0 meV/atom
   K: 4 Ca at 4.30 Å, 10 K at 4.30–4.97 Å
   K: 8 K at 4.30 Å
   Ca: 8 K at 4.30 Å
b) Pm-3m, 249.2 Å³ per formula unit, energy above the lowest 0 meV/atom
   K: 4 Ca at 4.45 Å, 8 K at 4.45 Å
   Ca: 12 K at 4.45 Å

Polymorphs of K3CoC6O14

a) C2/c, 343.9 Å³ per formula unit, energy above the lowest 0 meV/atom
   K: 8 to 10 O at 2.61–3.33 Å
   Co: 6 O at 1.87–1.90 Å
   C: 2 O at 1.22–1.29 Å, 1 C at 1.54 Å
   O: 0 to 1 C at 1.22–1.29 Å, 0 to 1 Co at 1.87–1.90 Å, 1 to 3 K at 2.61–3.33 Å, 0 to 1 O at 1.20 Å

b) P1, 350.6 Å³ per formula unit, energy above the lowest 217 meV/atom
   K: 7 to 8 O at 2.58–3.49 Å
   Co: 6 O at 1.88–1.90 Å
   C: 2 O at 1.22–1.29 Å, 1 C at 1.55 Å
   O: 0 to 1 C at 1.22–1.29 Å, 0 to 1 Co at 1.88–1.90 Å, 1 to 3 K at 2.58–3.49 Å

Polymorphs of K3CrC6N6 (±10 kJ/mol)

a) P2_1/c, 299.7 Å³ per formula unit, energy above the lowest 0.0 kJ/mol; a = 8.416 Å, b = 13.508 Å, c = 13.482 Å, β = 128.5 °
   K: 6 to 7 N at 2.74–3.25 Å
   Cr: 6 C at 2.06 Å
   C: 1 N at 1.17 Å, 1 Cr at 2.06 Å
   N: 1 C at 1.17 Å, 3 to 4 K at 2.74–3.25 Å

b) Pbcn, 300.1 Å³ per formula unit, energy above the lowest 0.9 kJ/mol; a = 10.569 Å, b = 8.433 Å, c = 13.467 Å
   K: 6 N at 2.76–3.22 Å
   Cr: 6 C at 2.06 Å
   C: 1 N at 1.17 Å, 1 Cr at 2.06 Å
   N: 1 C at 1.17 Å, 3 K at 2.76–3.22 Å